Crystal structures (calculated, ±5 kJ/mol per atom)

LiFe2P5O16
Space group Pc (No. 7), 48 atoms in the conventional cell
Cell: a = 4.972 Å, b = 6.621 Å, c = 18.569 Å, β = 90.51 °
Li ×2 at 0.7090 0.0705 0.5217; neighbours 5 O at 2.07–2.35 Å
Fe ×2 at 0.7418 0.3285 0.0924; neighbours 6 O at 1.95–2.06 Å
Fe ×2 at 0.2593 0.3211 0.4089; neighbours 6 O at 1.92–2.09 Å
P ×2 at 0.7771 0.6320 0.4237; neighbours 4 O at 1.50–1.61 Å
P ×2 at 0.7417 0.0323 0.3668; neighbours 4 O at 1.49–1.58 Å
P ×2 at 0.0069 0.2498 0.2502; neighbours 4 O at 1.48–1.59 Å
P ×2 at 0.2557 0.0316 0.1325; neighbours 4 O at 1.49–1.58 Å
P ×2 at 0.2290 0.6317 0.0791; neighbours 4 O at 1.50–1.61 Å
O ×2 at 0.9357 0.5770 0.0681; neighbours 1 P at 1.51 Å, 1 Fe at 1.96 Å
O ×2 at 0.0415 0.1144 0.0841; neighbours 1 P at 1.49 Å, 1 Fe at 2.06 Å, 1 Li at 2.35 Å
O ×2 at 0.0619 0.5595 0.4334; neighbours 1 P at 1.50 Å, 1 Fe at 1.92 Å
O ×2 at 0.3502 0.7382 0.0143; neighbours 1 P at 1.52 Å, 1 Fe at 2.04 Å, 1 Li at 2.19 Å
O ×2 at 0.6773 0.2561 0.9900; neighbours 1 P at 1.52 Å, 1 Fe at 1.99 Å, 1 Li at 2.25 Å
O ×2 at 0.9288 0.8714 0.9208; neighbours 1 P at 1.50 Å, 1 Fe at 2.09 Å, 1 Li at 2.21 Å
O ×2 at 0.4509 0.9306 0.8807; neighbours 1 P at 1.49 Å, 1 Fe at 1.99 Å
O ×2 at 0.5895 0.5273 0.8953; neighbours 1 P at 1.50 Å, 1 Fe at 1.94 Å
O ×2 at 0.7910 0.2005 0.8611; neighbours 2 P at 1.56–1.61 Å
O ×2 at 0.1503 0.6331 0.8063; neighbours 1 P at 1.48 Å, 1 Fe at 2.00 Å
O ×2 at 0.8095 0.9069 0.7867; neighbours 2 P at 1.58 Å
O ×2 at 0.2200 0.8943 0.7126; neighbours 2 P at 1.58 Å
O ×2 at 0.8514 0.6390 0.6944; neighbours 1 P at 1.48 Å, 1 Fe at 1.98 Å
O ×2 at 0.2216 0.2023 0.6425; neighbours 2 P at 1.57–1.61 Å
O ×2 at 0.3993 0.5370 0.6085; neighbours 1 P at 1.50 Å, 1 Fe at 1.95 Å
O ×2 at 0.5417 0.9343 0.6111; neighbours 1 P at 1.50 Å, 1 Fe at 2.04 Å, 1 Li at 2.07 Å
Volume 305.6 Å³ per formula unit, formation energy -5455 kJ/mol

---

Li3CrFe3O8
Space group R-3m (No. 166), 45 atoms in the conventional cell
Cell: a = 5.845 Å, c = 14.389 Å
Li ×9 at 0.3333 0.1667 0.1667; neighbours 6 O at 2.13 Å
Cr ×3 at 0.0000 0.0000 0.0000; neighbours 6 O at 1.91 Å
Fe ×9 at 0.6667 0.8333 0.3333; neighbours 6 O at 2.01–2.03 Å
O ×6 at 0.0000 0.0000 0.2579; neighbours 3 Fe at 2.01 Å, 3 Li at 2.14 Å
O ×18 at 0.9825 0.4912 0.2603; neighbours 1 Cr at 1.91 Å, 2 Fe at 2.03 Å, 2 Li at 2.13 Å
Volume 141.9 Å³ per formula unit, formation energy -2808 kJ/mol

---

K3MgNbO8
Space group P1 (No. 1), 13 atoms in the conventional cell
Cell: a = 5.818 Å, b = 6.591 Å, c = 6.664 Å, α = 64.82 °, β = 66.08 °, γ = 88.38 °
K ×1 at 0.1408 0.5989 0.5473; neighbours 8 O at 2.56–3.10 Å
K ×1 at 0.7246 0.3484 0.3187; neighbours 8 O at 2.59–3.01 Å
K ×1 at 0.5281 0.6559 0.8461; neighbours 8 O at 2.56–3.38 Å
Mg ×1 at 0.4567 0.0936 0.0021; neighbours 5 O at 1.94–2.09 Å
Nb ×1 at 0.9186 0.9718 0.0484; neighbours 7 O at 1.89–2.17 Å
O ×1 at 0.7901 0.2444 0.9417; neighbours 1 Nb at 1.89 Å, 1 Mg at 2.01 Å, 3 K at 2.69–3.03 Å
O ×1 at 0.8449 0.9127 0.3951; neighbours 1 O at 1.48 Å, 1 Nb at 2.03 Å, 3 K at 2.58–2.82 Å
O ×1 at 0.2994 0.1332 0.7582; neighbours 1 O at 1.52 Å, 1 Mg at 2.09 Å, 1 Nb at 2.17 Å, 3 K at 2.74–3.29 Å
O ×1 at 0.0886 0.6838 0.1341; neighbours 1 O at 1.50 Å, 1 Nb at 2.08 Å, 3 K at 2.56–2.71 Å
O ×1 at 0.0610 0.7530 0.9012; neighbours 1 O at 1.50 Å, 1 Nb at 2.05 Å, 4 K at 2.69–3.38 Å
O ×1 at 0.4085 0.3487 0.7437; neighbours 1 O at 1.52 Å, 1 Mg at 1.94 Å, 3 K at 2.56–2.68 Å
O ×1 at 0.0829 0.0831 0.2236; neighbours 1 O at 1.48 Å, 1 Mg at 2.06 Å, 1 Nb at 2.12 Å, 2 K at 2.73–3.10 Å
O ×1 at 0.5933 0.8186 0.1399; neighbours 1 Nb at 1.90 Å, 1 Mg at 1.96 Å, 3 K at 2.73–3.01 Å
Volume 208.1 Å³ per formula unit, formation energy -2248 kJ/mol

---

KNiH2PO5
Space group Pmn2_1 (No. 31), 20 atoms in the conventional cell
Cell: a = 5.512 Å, b = 8.146 Å, c = 4.701 Å
K ×2 at 0.5000 0.4547 0.1362; neighbours 9 O at 2.64–3.35 Å
Ni ×2 at 0.5000 0.0159 0.0018; neighbours 6 O at 2.01–2.13 Å
P ×2 at 0.5000 0.7891 0.5765; neighbours 4 O at 1.51–1.57 Å
H ×4 at 0.6409 0.1937 0.5873; neighbours 1 O at 0.97 Å
O ×2 at 0.5000 0.8176 0.2563; neighbours 1 P at 1.52 Å, 1 Ni at 2.01 Å, 1 K at 3.01 Å
O ×2 at 0.5000 0.6072 0.6401; neighbours 1 P at 1.51 Å, 4 K at 2.64–2.80 Å
O ×2 at 0.5000 0.2098 0.7094; neighbours 2 H at 0.97 Å, 1 Ni at 2.09 Å, 2 K at 2.83–3.35 Å
O ×4 at 0.7223 0.8761 0.7206; neighbours 1 P at 1.57 Å, 2 Ni at 2.04–2.13 Å, 1 K at 3.12 Å
Volume 105.5 Å³ per formula unit, formation energy -1870 kJ/mol

Crystal structure (±0.03 eV/atom)

AlOF
Space group Pnma (No. 62), 36 atoms in the conventional cell
Cell: a = 8.957 Å, b = 8.490 Å, c = 4.814 Å
Al ×8 at 0.3667 0.9271 0.0605
Al ×4 at 0.9272 0.2500 0.1198
O ×4 at 0.7360 0.2500 0.0418
O ×8 at 0.4847 0.0849 0.1987
F ×8 at 0.7529 0.9415 0.1272
F ×4 at 0.9775 0.7500 0.2034
Volume 30.5 Å³ per formula unit, formation energy -3.641 eV/atom